Lowest-energy products of mixtures of solids, 0 K (computed)

MgS + La → Mg + LaS   -30 ± 2 kcal/mol
BaTe + Cd: no products of lower energy found
2 Na2O + Th → 4 Na + ThO2   -97 ± 3 kcal/mol
2 BCl3 + 3 Mg → 2 B + 3 MgCl2   -249 ± 5 kcal/mol
SbF3 + ZnF2: no products of lower energy found
3 Rb2O + Tl2O3 → 2 Rb3TlO3   -83 ± 5 kcal/mol